DyQGa (Pnma), Q = Ni, Pd and Pt (computed, from a machine-learned potential, ±1.2 kcal/mol per atom)

| compound | a (Å) | b (Å) | c (Å) | Q–Ga distance (Å) | energy of formation (kcal/mol) |
| --- | --- | --- | --- | --- | --- |
| DyNiGa | 6.785 | 4.248 | 7.324 | 2.50 | -48 |
| DyPdGa | 6.858 | 4.412 | 7.564 | 2.58 | -67 |
| DyPtGa | 6.851 | 4.378 | 7.589 | 2.58 | -81 |